## Crystal structures (computed, ±0.03 eV/atom)

KMg14CeO16
Space group Pmmm (No. 47), 32 atoms in the conventional cell
Cell: a = 4.409 Å, b = 8.618 Å, c = 8.823 Å
K ×1 at 0.0000 0.0000 0.0000; neighbours 6 O at 2.20–2.38 Å
Ce ×1 at 0.0000 0.0000 0.5000; neighbours 6 O at 2.17–2.33 Å
Mg ×1 at 0.0000 0.5000 0.0000; neighbours 6 O at 1.93–2.22 Å
Mg ×1 at 0.0000 0.5000 0.5000; neighbours 6 O at 1.98–2.20 Å
Mg ×2 at 0.5000 0.0000 0.2304; neighbours 6 O at 2.03–2.38 Å
Mg ×2 at 0.5000 0.5000 0.2456; neighbours 6 O at 2.15–2.24 Å
Mg ×2 at 0.5000 0.2547 0.0000; neighbours 6 O at 2.11–2.21 Å
Mg ×2 at 0.5000 0.2666 0.5000; neighbours 6 O at 2.01–2.30 Å
Mg ×4 at 0.0000 0.2606 0.2387; neighbours 6 O at 2.07–2.31 Å
O ×2 at 0.0000 0.2766 0.0000; neighbours 5 Mg at 1.93–2.21 Å, 1 K at 2.38 Å
O ×2 at 0.0000 0.2706 0.5000; neighbours 5 Mg at 1.98–2.31 Å, 1 Ce at 2.33 Å
O ×4 at 0.5000 0.2508 0.2503; neighbours 6 Mg at 2.15–2.21 Å
O ×1 at 0.5000 0.0000 0.0000; neighbours 4 Mg at 2.03–2.19 Å, 2 K at 2.20 Å
O ×1 at 0.5000 0.0000 0.5000; neighbours 2 Ce at 2.20 Å, 4 Mg at 2.30–2.38 Å
O ×1 at 0.5000 0.5000 0.0000; neighbours 6 Mg at 2.11–2.20 Å
O ×1 at 0.5000 0.5000 0.5000; neighbours 6 Mg at 2.01–2.24 Å
O ×2 at 0.0000 0.0000 0.2540; neighbours 1 Ce at 2.17 Å, 4 Mg at 2.21–2.25 Å, 1 K at 2.24 Å
O ×2 at 0.0000 0.5000 0.2518; neighbours 6 Mg at 2.07–2.22 Å
Volume 335.3 Å³ per formula unit, formation energy -2.866 eV/atom

KMg6CeO8
Space group P4/mmm (No. 123), 16 atoms in the conventional cell
Cell: a = 4.551 Å, c = 9.140 Å
K ×1 at 0.5000 0.5000 0.0000; neighbours 6 O at 2.28–2.33 Å
Ce ×1 at 0.5000 0.5000 0.5000; neighbours 6 O at 2.24–2.28 Å
Mg ×1 at 0.0000 0.0000 0.0000; neighbours 6 O at 2.26 Å
Mg ×1 at 0.0000 0.0000 0.5000; neighbours 6 O at 2.28–2.31 Å
Mg ×4 at 0.0000 0.5000 0.7763; neighbours 6 O at 2.04–2.53 Å
O ×2 at 0.5000 0.5000 0.7448; neighbours 1 Ce at 2.24 Å, 4 Mg at 2.29 Å, 1 K at 2.33 Å
O ×2 at 0.0000 0.0000 0.7524; neighbours 6 Mg at 2.26–2.31 Å
O ×2 at 0.0000 0.5000 0.0000; neighbours 4 Mg at 2.04–2.28 Å, 2 K at 2.28 Å
O ×2 at 0.0000 0.5000 0.5000; neighbours 2 Ce at 2.28 Å, 4 Mg at 2.28–2.53 Å
Volume 189.3 Å³ per formula unit, formation energy -2.627 eV/atom

KMg14CeO16
Space group P4/mmm (No. 123), 32 atoms in the conventional cell
Cell: a = 8.663 Å, c = 4.422 Å
K ×1 at 0.0000 0.0000 0.0000; neighbours 6 O at 2.21–2.36 Å
Ce ×1 at 0.5000 0.5000 0.0000; neighbours 6 O at 2.21–2.29 Å
Mg ×2 at 0.0000 0.5000 0.0000; neighbours 6 O at 1.97–2.21 Å
Mg ×4 at 0.0000 0.2482 0.5000; neighbours 6 O at 2.15–2.22 Å
Mg ×4 at 0.5000 0.2311 0.5000; neighbours 6 O at 2.00–2.33 Å
Mg ×4 at 0.2397 0.2397 0.0000; neighbours 6 O at 2.10–2.26 Å
O ×4 at 0.2730 0.0000 0.0000; neighbours 5 Mg at 1.97–2.22 Å, 1 K at 2.36 Å
O ×4 at 0.2357 0.5000 0.0000; neighbours 5 Mg at 2.04–2.26 Å, 1 Ce at 2.29 Å
O ×4 at 0.2515 0.2515 0.5000; neighbours 6 Mg at 2.16–2.22 Å
O ×1 at 0.0000 0.0000 0.5000; neighbours 4 Mg at 2.15 Å, 2 K at 2.21 Å
O ×2 at 0.0000 0.5000 0.5000; neighbours 6 Mg at 2.00–2.21 Å
O ×1 at 0.5000 0.5000 0.5000; neighbours 2 Ce at 2.21 Å, 4 Mg at 2.33 Å
Volume 331.8 Å³ per formula unit, formation energy -2.890 eV/atom